Relaxed crystal structures (computed, machine-learned potential, ±5 kJ/mol per atom)

### TcAs3
Space group Fm-3m (No. 225), 16 atoms in the conventional cell
Cell: a = 6.355 Å
Tc ×4 at 0.0000 0.5000 0.5000; neighbours 14 As at 2.75–3.18 Å
As ×8 at 0.2500 0.7500 0.7500; neighbours 4 As at 2.75 Å, 4 Tc at 2.75 Å
As ×4 at 0.0000 0.5000 0.0000; neighbours 8 As at 2.75 Å, 6 Tc at 3.18 Å
Volume 64.2 Å³ per formula unit, formation energy 157 kJ/mol
Same arrangement of atoms: OsGe3, CeCd3, NaHg3, IrGe3

---

### AsTe
Space group Fm-3m (No. 225), 8 atoms in the conventional cell
Cell: a = 5.840 Å
Te ×4 at 0.5000 0.5000 0.0000; neighbours 6 As at 2.92 Å
As ×4 at 0.0000 0.5000 0.0000; neighbours 6 Te at 2.92 Å
Volume 49.8 Å³ per formula unit, formation energy 25 kJ/mol
Same arrangement of atoms: RbBr, NaBr, CeS, NiCl